# Crystal structures (computed, ±1.2 kcal/mol per atom)

Ho3Ga5
Space group Pnma (No. 62), 32 atoms in the conventional cell
Cell: a = 11.298 Å, b = 9.571 Å, c = 6.022 Å
Ho ×4 at 0.0728 0.7500 0.3492
Ho ×8 at 0.3522 0.5098 0.3883
Ga ×8 at 0.0907 0.0524 0.3731
Ga ×4 at 0.2521 0.7500 0.6726
Ga ×4 at 0.0052 0.7500 0.8732
Ga ×4 at 0.2996 0.7500 0.1018
Volume 162.8 Å³ per formula unit, formation energy -138 kcal/mol

MgCo3MnO8
Space group C2/m (No. 12), 26 atoms in the conventional cell
Cell: a = 9.675 Å, b = 5.564 Å, c = 5.896 Å, β = 124.80 °
Mg ×2 at 0.5000 0.5000 0.0000
Mn ×2 at 0.5000 0.5000 0.5000
Co ×4 at 0.7500 0.2500 0.5000
Co ×2 at 0.0000 0.5000 0.5000
O ×4 at 0.7630 0.0000 0.3026
O ×8 at 0.5128 0.2552 0.2907
O ×4 at 0.7598 0.5000 0.2952
Volume 130.3 Å³ per formula unit, formation energy -478 kcal/mol

H3SbSO4F6
Space group P-1 (No. 2), 30 atoms in the conventional cell
Cell: a = 5.037 Å, b = 7.784 Å, c = 9.503 Å, α = 86.50 °, β = 75.11 °, γ = 88.66 °
Sb ×2 at 0.8449 0.7479 0.6793
H ×2 at 0.4188 0.7243 0.4130
H ×2 at 0.8142 0.5374 0.1585
H ×2 at 0.8205 0.9852 0.1695
S ×2 at 0.5722 0.7641 0.1853
O ×2 at 0.5979 0.7492 0.3410
O ×2 at 0.6706 0.5963 0.1171
O ×2 at 0.7985 0.8873 0.1105
O ×2 at 0.3095 0.8064 0.1694
F ×2 at 0.1127 0.6924 0.5086
F ×2 at 0.9607 0.5505 0.7766
F ×2 at 0.1187 0.8727 0.7336
F ×2 at 0.5926 0.6104 0.6256
F ×2 at 0.5927 0.7979 0.8533
F ×2 at 0.7364 0.9424 0.5843
Volume 179.7 Å³ per formula unit, formation energy -619 kcal/mol

CdGe3
Space group I4/mmm (No. 139), 8 atoms in the conventional cell
Cell: a = 4.194 Å, c = 8.891 Å
Cd ×2 at 0.0000 0.0000 0.0000
Ge ×4 at 0.5000 0.0000 0.7500
Ge ×2 at 0.0000 0.0000 0.5000
Volume 78.2 Å³ per formula unit, formation energy 34 kcal/mol